# Median bond lengths in relaxed crystals (calculated, machine-learned potential)

bond,neighbours,"average length, median (Å)","average length, middle 80% (Å)",crystals,example
La(III)–S,8,3.01,2.95–3.04,18,LaYS3
Ce(III)–S,8,2.97,2.95–3.02,14,BaCe2S4
Pr(III)–S,8,2.96,2.93–3.01,13,CdPr2S4
Nd(III)–S,8,2.94,2.92–2.98,13,AgNd5S8
Sm(III)–S,8,2.91,2.89–2.93,7,Sm2S3
Gd(III)–S,8,2.89,2.87–2.93,9,AgGd5S8
Tb(III)–S,8,2.88,2.85–2.89,8,CdTb6S10
Dy(III)–S,8,2.87,2.86–2.89,6,Dy2ZrS5
Ho(III)–S,8,2.86,2.85–2.86,4,Ho2S3
Er(III)–S,8,2.85,2.84–2.88,6,Er3ScS6

# Mixtures of solids and their lowest-energy products at 0 K

La2S3 + 2 Eu -> La + 2 EuS + LaS   -51 ± 6 kcal/mol
PbS2 + 2 Cd -> Pb + 2 CdS   -53 ± 4 kcal/mol
DyCl3 + Sn: no products of lower energy found
ScBr3 + Ta: no products of lower energy found
AlN + GdN: no products of lower energy found
CrBr3 + CeBr3: no products of lower energy found
10 ThS2 + 3 Np2S5 -> 2 Np3S5 + 5 Th2S5   -8 ± 20 kcal/mol
TcF4 + MnF2: no products of lower energy found

# Median bond lengths in relaxed crystals

{"bond": "La(III)–S", "neighbours": "6", "average length, median (Å)": "2.89", "average length, middle 80% (Å)": "2.88–2.94", "crystals": "10", "example": "Ag5Ba2LaS6"}
{"bond": "Ce(III)–S", "neighbours": "6", "average length, median (Å)": "2.85", "average length, middle 80% (Å)": "2.81–2.88", "crystals": "7", "example": "CsCeS2"}
{"bond": "Pr(III)–S", "neighbours": "6", "average length, median (Å)": "2.83", "average length, middle 80% (Å)": "2.79–2.85", "crystals": "11", "example": "MgPr2S4"}
{"bond": "Nd(III)–S", "neighbours": "6", "average length, median (Å)": "2.82", "average length, middle 80% (Å)": "2.79–2.84", "crystals": "12", "example": "LiNdS2"}
{"bond": "Pm(III)–S", "neighbours": "6", "average length, median (Å)": "2.79", "average length, middle 80% (Å)": "2.76–2.80", "crystals": "4", "example": "MgPm2S4"}
{"bond": "Sm(III)–S", "neighbours": "6", "average length, median (Å)": "2.78", "average length, middle 80% (Å)": "2.76–2.81", "crystals": "12", "example": "NaSmS2"}
{"bond": "Eu(III)–S", "neighbours": "6", "average length, median (Å)": "2.78", "average length, middle 80% (Å)": "2.73–2.80", "crystals": "9", "example": "CsEuS2"}
{"bond": "Gd(III)–S", "neighbours": "6", "average length, median (Å)": "2.76", "average length, middle 80% (Å)": "2.75–2.78", "crystals": "10", "example": "RbGdS2"}
{"bond": "Tb(III)–S", "neighbours": "6", "average length, median (Å)": "2.74", "average length, middle 80% (Å)": "2.72–2.77", "crystals": "15", "example": "RbTbS2"}
{"bond": "Dy(III)–S", "neighbours": "6", "average length, median (Å)": "2.72", "average length, middle 80% (Å)": "2.69–2.76", "crystals": "17", "example": "KDyS2"}
{"bond": "Ho(III)–S", "neighbours": "6", "average length, median (Å)": "2.71", "average length, middle 80% (Å)": "2.68–2.75", "crystals": "23", "example": "LaHo3S6"}
{"bond": "Er(III)–S", "neighbours": "6", "average length, median (Å)": "2.70", "average length, middle 80% (Å)": "2.67–2.73", "crystals": "34", "example": "LiErS2"}
{"bond": "Tm(III)–S", "neighbours": "6", "average length, median (Å)": "2.70", "average length, middle 80% (Å)": "2.66–2.73", "crystals": "28", "example": "MgTm2S4"}
{"bond": "Yb(III)–S", "neighbours": "6", "average length, median (Å)": "2.69", "average length, middle 80% (Å)": "2.65–2.72", "crystals": "10", "example": "Yb2S3"}
{"bond": "Lu(III)–S", "neighbours": "6", "average length, median (Å)": "2.67", "average length, middle 80% (Å)": "2.64–2.70", "crystals": "26", "example": "BeLa3LuS7"}

# Mixtures of solids and their lowest-energy products at 0 K

6 La2S3 + 3 Np2S5 = La10S19 + 2 LaS2 + 2 Np3S5   -31 ± 20 kcal/mol
ThF4 + 2 Sm = Th + 2 SmF2   -59 ± 3 kcal/mol
CdBr2 + HoBr3: no products of lower energy found
PmBr3 + BeBr2: no products of lower energy found
Ta2O5 + Bi: no products of lower energy found
BaCl2 + Cu: no products of lower energy found
YbCl3 + NaCl = NaYbCl4   -3 ± 1 kcal/mol
3 PaBr5 + 5 Ce = 3 Pa + 5 CeBr3   -392 ± 10 kcal/mol
2 SbI3 + 3 Be = 2 Sb + 3 BeI2   -90 ± 5 kcal/mol
GdBr3 + KBr: no products of lower energy found

# MgLaS3 polymorphs (±7 meV/atom)

1) P-1, 116.2 Å³ per formula unit, relative energy 0 meV/atom; a = 5.277 Å, b = 7.192 Å, c = 7.481 Å, α = 61.8 °, β = 73.8 °, γ = 69.6 °
   La (0.882, 0.386, 0.332): 7 S at 2.84–3.09 Å
   Mg (0.670, 0.132, 0.037): 5 S at 2.43–2.79 Å
   S (0.316, 0.559, 0.296): 1 Mg at 2.43 Å, 3 La at 2.84–2.86 Å
   S (0.161, 0.193, 0.042): 3 Mg at 2.48–2.79 Å, 2 La at 2.91–2.98 Å
   S (0.308, 0.997, 0.590): 1 S at 2.10 Å, 1 Mg at 2.52 Å, 2 La at 3.00–3.09 Å

2) P-1, 130.7 Å³ per formula unit, relative energy 315 meV/atom; a = 6.080 Å, b = 6.800 Å, c = 7.593 Å, α = 115.1 °, β = 101.1 °, γ = 103.2 °
   La (0.318, 0.218, 0.195): 7 S at 2.80–3.08 Å
   Mg (0.766, 0.067, 0.463): 5 S at 2.45–2.60 Å
   S (0.810, 0.202, 0.207): 1 Mg at 2.51 Å, 3 La at 2.96–3.08 Å
   S (0.960, 0.845, 0.202): 2 Mg at 2.49–2.60 Å, 2 La at 2.96 Å
   S (0.476, 0.703, 0.395): 2 Mg at 2.45 Å, 2 La at 2.80–2.89 Å

3) C2/m, 113.5 Å³ per formula unit, relative energy 222 meV/atom; a = 8.356 Å, b = 11.211 Å, c = 4.963 Å, β = 102.4 °
   La (0.838, 0.000, 0.187): 8 S at 2.95–3.03 Å
   Mg (0.500, 0.801, 0.500): 6 S at 2.43–2.99 Å
   S (0.644, 0.648, 0.298): 2 Mg at 2.43–2.99 Å, 3 La at 2.96–3.03 Å
   S (0.513, 0.000, 0.796): 1 S at 2.09 Å, 2 Mg at 2.66 Å, 2 La at 2.95–2.98 Å

# La2S2O polymorphs (±3 kJ/mol)

1) P2_1/c, 111.6 Å³ per formula unit, relative energy 0.0 kJ/mol
   La: 1 O at 2.37 Å, 6 S at 2.90–2.99 Å
   La: 3 O at 2.39–2.43 Å, 4 S at 2.93–3.16 Å
   S: 5 La at 2.90–3.07 Å
   S: 5 La at 2.91–3.16 Å
   O: 4 La at 2.37–2.43 Å

2) Pnma, 114.0 Å³ per formula unit, relative energy 6.5 kJ/mol
   La: 3 O at 2.39–2.44 Å, 6 S at 3.05–3.83 Å
   La: 1 O at 2.35 Å, 5 S at 2.86–2.88 Å
   S: 5 La at 2.88–3.14 Å
   S: 6 La at 2.86–3.83 Å
   O: 4 La at 2.35–2.44 Å

# Mixtures of solids and their lowest-energy products at 0 K

La2S3 + Tl: no products of lower energy found

10 Tl2Te + 7 Al → 20 Tl + Al7Te10
Formation energies (kcal/mol): Tl2Te -17.46; Al 0.00; Tl 0.00; Al7Te10 -221.25.
ΔE = 20×(0.00) + 1×(-221.25) − 10×(-17.46) − 7×(0.00) ≈ -47 ± 30 kcal/mol

Rb2S + 3 NiS → Rb2Ni3S4
Formation energies (kcal/mol): Rb2S -83.8; NiS -21.9; Rb2Ni3S4 -184.2.
ΔE = 1×(-184.2) − 1×(-83.8) − 3×(-21.9) ≈ -35 ± 5 kcal/mol

# Solid-state reactions, energies at 0 K

La2S3 + 2 LuF3 ⟶ 2 LaF3 + Lu2S3
Formation energies (kcal/mol): La2S3 -287.1; LuF3 -402.3; LaF3 -412.2; Lu2S3 -269.6.
ΔE = 2×(-412.2) + 1×(-269.6) − 1×(-287.1) − 2×(-402.3) ≈ -2 ± 7 kcal/mol

4 K3N + 3 ZrBr4 ⟶ 12 KBr + Zr3N4
Formation energies (kcal/mol): K3N 44.45; ZrBr4 -166.56; KBr -92.48; Zr3N4 -271.74.
ΔE = 12×(-92.48) + 1×(-271.74) − 4×(44.45) − 3×(-166.56) ≈ -1060 ± 20 kcal/mol

4 AgF + ZrI4 ⟶ 4 AgI + ZrF4
Formation energies (kcal/mol): AgF -49; ZrI4 -119; AgI -15; ZrF4 -459.
ΔE = 4×(-15) + 1×(-459) − 4×(-49) − 1×(-119) = -204 ± 2 kcal/mol

Li2Se + CaF2 ⟶ 2 LiF + CaSe
Formation energies (kcal/mol): Li2Se -100.5; CaF2 -294.6; LiF -148.1; CaSe -106.7.
ΔE = 2×(-148.1) + 1×(-106.7) − 1×(-100.5) − 1×(-294.6) ≈ -8 ± 4 kcal/mol